# Relaxed crystal structures (calculated, machine-learned potential, ±0.04 eV/atom)

### MnU2As2O20
Space group P-1 (No. 2), 50 atoms in the conventional cell
Cell: a = 7.076 Å, b = 10.588 Å, c = 11.883 Å, α = 78.24 °, β = 74.78 °, γ = 72.72 °
U ×2 at 0.6920 0.7051 0.4300; neighbours 6 O at 1.79–2.21 Å
U ×2 at 0.6891 0.1978 0.9189; neighbours 6 O at 1.78–2.34 Å
Mn ×2 at 0.9250 0.4649 0.2089; neighbours 4 O at 1.58–1.78 Å
As ×2 at 0.7506 0.8738 0.1300; neighbours 4 O at 1.65–1.73 Å
As ×2 at 0.7542 0.3740 0.6193; neighbours 4 O at 1.66–1.68 Å
O ×2 at 0.6422 0.0405 0.0868; neighbours 1 As at 1.73 Å, 1 U at 2.34 Å
O ×2 at 0.5896 0.8255 0.5308; neighbours 1 U at 1.79 Å
O ×2 at 0.5977 0.3175 0.0199; neighbours 1 U at 1.79 Å
O ×2 at 0.9914 0.8377 0.0604; neighbours 1 As at 1.65 Å, 1 U at 2.25 Å
O ×2 at 0.6340 0.7790 0.0922; neighbours 1 As at 1.66 Å, 1 U at 2.26 Å
O ×2 at 0.6125 0.2925 0.5833; neighbours 1 As at 1.68 Å, 1 U at 2.19 Å
O ×2 at 0.9977 0.3141 0.5535; neighbours 1 As at 1.68 Å, 1 U at 2.20 Å
O ×2 at 0.6783 0.5375 0.5694; neighbours 1 As at 1.68 Å, 1 U at 2.17 Å
O ×2 at 0.7191 0.8611 0.2767; neighbours 1 As at 1.68 Å, 1 U at 2.21 Å
O ×2 at 0.8066 0.5781 0.3138; neighbours 1 Mn at 1.78 Å, 1 U at 1.97 Å
O ×2 at 0.7714 0.0729 0.8237; neighbours 1 U at 1.78 Å
O ×2 at 0.7282 0.3588 0.7643; neighbours 1 As at 1.66 Å, 1 U at 2.26 Å
O ×2 at 0.0459 0.5360 0.0951; neighbours 1 Mn at 1.58 Å
O ×2 at 0.0726 0.3426 0.2696; neighbours 1 Mn at 1.58 Å
O ×2 at 0.4920 0.1196 0.2347; neighbours 1 O at 1.16 Å
O ×2 at 0.4803 0.2327 0.2245; neighbours 1 O at 1.16 Å
O ×2 at 0.7538 0.4185 0.1785; neighbours 1 Mn at 1.58 Å
O ×2 at 0.9387 0.0625 0.3655; neighbours 2 O at 1.26 Å
O ×2 at 0.8859 0.1335 0.2735; neighbours 1 O at 1.27 Å
O ×2 at 0.8907 0.9389 0.6188; neighbours 1 O at 1.26 Å
Volume 406.3 Å³ per formula unit, formation energy -1.472 eV/atom

### YMn2AsO4
Space group P1 (No. 1), 32 atoms in the conventional cell
Cell: a = 5.881 Å, b = 7.563 Å, c = 11.507 Å, α = 103.01 °, β = 104.51 °, γ = 98.61 °
Y ×1 at 0.1578 0.0066 0.2269; neighbours 7 O at 2.24–2.52 Å
Y ×1 at 0.6715 0.9293 0.7602; neighbours 8 O at 2.25–3.14 Å
Y ×1 at 0.7683 0.1945 0.3826; neighbours 6 O at 2.16–2.33 Å
Y ×1 at 0.1169 0.6660 0.6899; neighbours 5 O at 2.23–2.33 Å
Mn ×1 at 0.7325 0.1646 0.0849; neighbours 4 O at 1.84–2.17 Å
Mn ×1 at 0.2442 0.1038 0.9308; neighbours 4 O at 2.02–2.16 Å
Mn ×1 at 0.3985 0.7994 0.0121; neighbours 5 O at 2.12–2.64 Å
Mn ×1 at 0.7397 0.7941 0.4143; neighbours 3 O at 2.04–2.08 Å
Mn ×1 at 0.8198 0.7063 0.9558; neighbours 4 O at 2.01–2.21 Å
Mn ×1 at 0.3450 0.9428 0.4911; neighbours 5 O at 2.02–2.27 Å
Mn ×1 at 0.3245 0.4887 0.4771; neighbours 3 O at 2.00–2.07 Å
Mn ×1 at 0.0357 0.1271 0.6312; neighbours 6 O at 2.00–2.57 Å
As ×1 at 0.4560 0.4825 0.2480; neighbours 1 O at 1.85 Å, 1 As at 2.41 Å
As ×1 at 0.9345 0.4199 0.8330; neighbours 1 O at 1.82 Å, 1 As at 2.38 Å
As ×1 at 0.0508 0.5237 0.1763; neighbours 1 O at 1.87 Å, 1 As at 2.41 Å
As ×1 at 0.5838 0.3326 0.6580; neighbours 2 O at 1.79 Å, 1 As at 2.38 Å
O ×1 at 0.3793 0.0729 0.1033; neighbours 3 Mn at 2.02–2.17 Å, 1 Y at 2.24 Å
O ×1 at 0.5817 0.1160 0.9167; neighbours 2 Mn at 1.84–2.02 Å, 1 Y at 2.25 Å
O ×1 at 0.7781 0.9072 0.0916; neighbours 3 Mn at 2.01–2.14 Å, 1 Y at 2.28 Å
O ×1 at 0.0167 0.9888 0.4027; neighbours 3 Mn at 2.06–2.57 Å, 2 Y at 2.30–2.39 Å
O ×1 at 0.4768 0.7183 0.8399; neighbours 2 Mn at 2.12–2.15 Å, 2 Y at 2.29–2.31 Å
O ×1 at 0.8822 0.8377 0.6015; neighbours 2 Mn at 2.04–2.15 Å, 2 Y at 2.25–2.48 Å
O ×1 at 0.0463 0.4047 0.5372; neighbours 2 Mn at 2.00–2.57 Å, 2 Y at 2.20–2.23 Å
O ×1 at 0.3907 0.1438 0.6787; neighbours 1 As at 1.79 Å, 2 Mn at 2.00–2.27 Å, 1 Y at 2.64 Å
O ×1 at 0.9477 0.2474 0.2473; neighbours 1 Mn at 1.88 Å, 2 Y at 2.16–2.35 Å
O ×1 at 0.9869 0.1850 0.8145; neighbours 1 As at 1.82 Å, 2 Mn at 2.02–2.16 Å, 1 Y at 2.32 Å
O ×1 at 0.1474 0.7043 0.1004; neighbours 1 As at 1.87 Å, 2 Mn at 2.12–2.21 Å, 1 Y at 2.40 Å
O ×1 at 0.4837 0.9313 0.3431; neighbours 2 Mn at 2.06 Å, 2 Y at 2.27 Å
O ×1 at 0.0049 0.8332 0.8548; neighbours 3 Mn at 2.07–2.64 Å, 2 Y at 2.30–2.33 Å
O ×1 at 0.3749 0.7502 0.5871; neighbours 2 Mn at 2.02 Å, 2 Y at 2.25–2.28 Å
O ×1 at 0.4349 0.3189 0.3442; neighbours 1 As at 1.85 Å, 1 Mn at 2.07 Å, 2 Y at 2.29–2.52 Å
O ×1 at 0.6882 0.1585 0.5648; neighbours 1 As at 1.79 Å, 2 Mn at 2.06–2.23 Å, 2 Y at 2.33–3.14 Å
Volume 117.8 Å³ per formula unit, formation energy -2.142 eV/atom

### ZnMnAs2O7
Space group P2_1/c (No. 14), 44 atoms in the conventional cell
Cell: a = 7.272 Å, b = 8.614 Å, c = 9.526 Å, β = 117.12 °
Mn ×4 at 0.7431 0.9444 0.3754; neighbours 6 O at 2.10–2.35 Å
Zn ×4 at 0.2428 0.0584 0.1237; neighbours 6 O at 2.05–2.15 Å
As ×4 at 0.0211 0.7589 0.2147; neighbours 4 O at 1.66–1.71 Å
As ×4 at 0.4822 0.7468 0.0397; neighbours 4 O at 1.66–1.72 Å
O ×4 at 0.6444 0.7536 0.9602; neighbours 1 As at 1.67 Å, 1 Zn at 2.13 Å, 1 Mn at 2.15 Å
O ×4 at 0.0298 0.5969 0.1226; neighbours 1 As at 1.66 Å, 2 Mn at 2.10–2.35 Å
O ×4 at 0.0066 0.9186 0.1108; neighbours 1 As at 1.67 Å, 2 Zn at 2.05–2.15 Å
O ×4 at 0.2472 0.7921 0.3819; neighbours 2 As at 1.71 Å
O ×4 at 0.5038 0.9131 0.6457; neighbours 1 As at 1.67 Å, 1 Mn at 2.11 Å, 1 Zn at 2.14 Å
O ×4 at 0.8509 0.7469 0.7871; neighbours 1 As at 1.67 Å, 1 Zn at 2.13 Å, 1 Mn at 2.15 Å
O ×4 at 0.4678 0.5899 0.6273; neighbours 1 As at 1.66 Å, 1 Zn at 2.06 Å, 1 Mn at 2.32 Å
Volume 132.8 Å³ per formula unit, formation energy -1.736 eV/atom